# Relaxed crystal structures (calculated, from a machine-learned potential, ±1.2 kcal/mol per atom)

### LaCu2Sn2
Space group P4/nmm (No. 129), 10 atoms in the conventional cell, origin choice 2
Cell: a = 4.453 Å, c = 10.554 Å
La ×2 at 0.2500 0.2500 0.7599; neighbours 9 Sn at 3.37–3.86 Å, 9 Cu at 3.37–4.17 Å, 4 La at 4.45 Å
Cu ×2 at 0.7500 0.7500 0.6351; neighbours 5 Sn at 2.53–2.64 Å, 5 La at 3.41–4.17 Å
Cu ×2 at 0.7500 0.2500 0.0000; neighbours 4 Sn at 2.59 Å, 4 Cu at 3.15 Å, 4 La at 3.37 Å
Sn ×2 at 0.2500 0.7500 0.5000; neighbours 4 Cu at 2.64 Å, 4 Sn at 3.15 Å, 4 La at 3.53 Å
Sn ×2 at 0.7500 0.7500 0.8744; neighbours 5 Cu at 2.53–2.59 Å, 5 La at 3.37–3.86 Å
Volume 104.6 Å³ per formula unit, formation energy -66 kcal/mol

### LaCuSn
Space group P-6m2 (No. 187), 3 atoms in the conventional cell
Cell: a = 4.476 Å, c = 4.247 Å
La ×1 at 0.3333 0.6667 0.5000; neighbours 6 Sn at 3.34 Å, 6 Cu at 3.34 Å, 8 La at 4.25–4.48 Å
Cu ×1 at 0.6667 0.3333 0.0000; neighbours 3 Sn at 2.58 Å, 6 La at 3.34 Å
Sn ×1 at 0.0000 0.0000 0.0000; neighbours 3 Cu at 2.58 Å, 6 La at 3.34 Å
Volume 73.7 Å³ per formula unit, formation energy -46 kcal/mol

### La2CuTe4
Space group P2_1 (No. 4), 14 atoms in the conventional cell
Cell: a = 6.365 Å, b = 8.486 Å, c = 7.658 Å, β = 90.34 °
La ×2 at 0.9968 0.0551 0.7699; neighbours 8 Te at 3.22–3.43 Å, 2 Cu at 3.31–3.46 Å, 4 La at 4.54–4.91 Å
La ×2 at 0.5042 0.9380 0.2377; neighbours 8 Te at 3.18–3.44 Å, 2 Cu at 3.35–3.71 Å, 4 La at 4.54–4.91 Å
Cu ×2 at 0.2060 0.2175 0.4191; neighbours 4 Te at 2.60–2.94 Å, 4 La at 3.31–3.71 Å
Te ×2 at 0.0060 0.4124 0.6201; neighbours 2 Cu at 2.60–2.94 Å, 4 La at 3.22–3.44 Å
Te ×2 at 0.5122 0.5852 0.3772; neighbours 1 Cu at 2.62 Å, 4 La at 3.18–3.43 Å
Te ×2 at 0.2495 0.2461 0.0837; neighbours 1 Cu at 2.60 Å, 2 Te at 3.17–3.19 Å, 4 La at 3.26–3.35 Å
Te ×2 at 0.2518 0.7477 0.9218; neighbours 2 Te at 3.17–3.19 Å, 4 La at 3.28–3.32 Å
Volume 206.8 Å³ per formula unit, formation energy -220 kcal/mol